Relaxed crystal structures (computed, from a machine-learned potential, ±4 kJ/mol per atom)

### Cd3In2Te6
Space group C2 (No. 5), 22 atoms in the conventional cell
Cell: a = 14.138 Å, b = 6.265 Å, c = 8.931 Å, β = 108.93 °
Cd ×4 at 0.8407 0.1707 0.6826
Cd ×2 at 0.0000 0.6297 0.5000
In ×4 at 0.8349 0.1776 0.1594
Te ×4 at 0.8497 0.8861 0.9298
Te ×4 at 0.0029 0.4470 0.7830
Te ×4 at 0.1655 0.9201 0.5830
Volume 374.2 Å³ per formula unit, formation energy -511 kJ/mol

### Na2FeO3
Space group P1 (No. 1), 24 atoms in the conventional cell
Cell: a = 5.238 Å, b = 6.350 Å, c = 8.291 Å, α = 76.69 °, β = 77.33 °, γ = 75.56 °
Na ×1 at 0.4937 0.0011 0.5004
Na ×1 at 0.9976 0.5077 0.9957
Na ×1 at 0.0027 0.0010 0.0018
Na ×1 at 0.5017 0.4953 0.4990
Na ×1 at 0.0092 0.8367 0.6696
Na ×1 at 0.5169 0.3257 0.1716
Na ×1 at 0.9926 0.1657 0.3233
Na ×1 at 0.4871 0.6698 0.8311
Fe ×1 at 0.5089 0.8151 0.1711
Fe ×1 at 0.9961 0.6600 0.3316
Fe ×1 at 0.0015 0.3427 0.6670
Fe ×1 at 0.5052 0.1657 0.8397
O ×1 at 0.7334 0.9460 0.2522
O ×1 at 0.2211 0.4675 0.7424
O ×1 at 0.2463 0.0675 0.7452
O ×1 at 0.7647 0.5278 0.2469
O ×1 at 0.7507 0.1769 0.6315
O ×1 at 0.2740 0.6770 0.1154
O ×1 at 0.1849 0.3486 0.4495
O ×1 at 0.6895 0.8592 0.9427
O ×1 at 0.2585 0.8268 0.3718
O ×1 at 0.7499 0.3266 0.8760
O ×1 at 0.8079 0.6211 0.5804
O ×1 at 0.3059 0.1686 0.0439
Volume 64.0 Å³ per formula unit, formation energy -945 kJ/mol

### USO6
Space group P2_1/c (No. 14), 32 atoms in the conventional cell
Cell: a = 6.735 Å, b = 5.710 Å, c = 12.792 Å, β = 102.69 °
U ×4 at 0.6843 0.7505 0.8395
S ×4 at 0.7811 0.4505 0.6031
O ×4 at 0.7525 0.4787 0.9015
O ×4 at 0.3979 0.5240 0.7273
O ×4 at 0.3913 0.7131 0.4088
O ×4 at 0.7900 0.5475 0.4985
O ×4 at 0.0304 0.6756 0.3526
O ×4 at 0.7550 0.8569 0.1750
Volume 120.0 Å³ per formula unit, formation energy -1871 kJ/mol